Relaxed crystal structure (computed, machine-learned potential, ±1.2 kcal/mol per atom)

K8In11
Space group R-3c (No. 167), 114 atoms in the conventional cell
Cell: a = 9.854 Å, c = 50.127 Å
K ×12 at 0.0000 0.0000 0.0800; neighbours 9 In at 3.72–4.05 Å, 6 K at 4.29–4.48 Å
K ×36 at 0.7049 0.9699 0.1453; neighbours 7 In at 3.57–3.92 Å, 7 K at 4.00–4.80 Å
In ×18 at 0.4594 0.3333 0.0833; neighbours 8 In at 2.95–3.54 Å, 4 K at 3.57–4.05 Å
In ×36 at 0.9921 0.7047 0.2808; neighbours 4 In at 2.95–3.09 Å, 6 K at 3.60–3.96 Å
In ×12 at 0.0000 0.0000 0.1994; neighbours 6 In at 3.04–3.26 Å, 6 K at 3.83–3.88 Å
Volume 702.6 Å³ per formula unit, formation energy -73 kcal/mol
Same arrangement of atoms: Rb8In11